Reactions of solids, 0 K (calculated)

4 GaBr3 + 3 ZrF4 ⟶ 4 GaF3 + 3 ZrBr4   619 ± 20 kJ/mol
3 K2O + Y2Se3 ⟶ 3 K2Se + Y2O3   -926 ± 40 kJ/mol
3 KBr + YF3 ⟶ 3 KF + YBr3   357 ± 7 kJ/mol
3 MgF2 + 2 ScN ⟶ Mg3N2 + 2 ScF3   463 ± 40 kJ/mol
Sr3N2 + Ga2Te3 ⟶ 3 SrTe + 2 GaN   -951 ± 30 kJ/mol
MgI2 + ZnTe ⟶ MgTe + ZnI2   60 ± 14 kJ/mol

---

Mixtures of solids and their lowest-energy products at 0 K

GaBr3 + Sc -> Ga + ScBr3
Formation energies (kJ/mol): GaBr3 -373; Sc 0; Ga 0; ScBr3 -711.
ΔE = 1×(0) + 1×(-711) − 1×(-373) − 1×(0) = -338 ± 10 kJ/mol

4 IrS2 + Os -> 2 Ir2S3 + OsS2
Formation energies (kJ/mol): IrS2 -132.97; Os 0.00; Ir2S3 -218.22; OsS2 -139.08.
ΔE = 2×(-218.22) + 1×(-139.08) − 4×(-132.97) − 1×(0.00) ≈ -44 ± 40 kJ/mol

2 Bi2S3 + 3 Hf -> 4 Bi + 3 HfS2
Formation energies (kJ/mol): Bi2S3 -143.8; Hf 0.0; Bi 0.0; HfS2 -515.1.
ΔE = 4×(0.0) + 3×(-515.1) − 2×(-143.8) − 3×(0.0) ≈ -1258 ± 40 kJ/mol

HgSe + TiSe2: no products of lower energy found

CrCl3 + WCl6: no products of lower energy found

BeBr2 + Ni: no products of lower energy found

---

GaBr3 + LuBr3: no products of lower energy found
2 CoBr2 + Pa → 2 Co + PaBr4   -413 ± 13 kJ/mol
CrF3 + CeF3: no products of lower energy found
Tb2S3 + 2 Pm → Tb + 2 PmS + TbS   -213 ± 20 kJ/mol
ZnS + CaS: no products of lower energy found
Na2Se + MoSe2: no products of lower energy found
PrN + GdN: no products of lower energy found
GeS2 + ZrS2: no products of lower energy found
AlCl3 + NiCl2: no products of lower energy found
TbCl3 + Th: no products of lower energy found

---

Median bond lengths in relaxed crystals

bond,neighbours,"average length, median (Å)","average length, middle 80% (Å)",crystals,example
Ga(III)–Br,4,2.33,2.32–2.36,6,GaBr3
Ga(III)–Br,6,2.51,2.50–2.52,16,Na3GaBr6

---

Mixtures of solids and their lowest-energy products at 0 K

GaBr3 + Rh: no products of lower energy found
Y2Se3 + Na ⟶ YSe + NaYSe2   -108 ± 20 kJ/mol
IrCl3 + RbCl: no products of lower energy found
LiBr + Co: no products of lower energy found

---

GaBr3 + IrBr3: no products of lower energy found
3 WSe2 + 4 Cr -> 3 W + 2 Cr2Se3   −35 ± 11 kcal/mol
CuF2 + PbF4 -> CuPbF6   −5 ± 1.3 kcal/mol
DyI3 + RbI: no products of lower energy found
AlN + CrN: no products of lower energy found
YN + Mn3N2: no products of lower energy found